## Solid-state reactions, energies at 0 K (calculated)

ScBr3 + NdF3 = ScF3 + NdBr3   -0.87 ± 0.06 eV
2 Na2O + ZrCl4 = 4 NaCl + ZrO2   -9.69 ± 0.18 eV
3 Na2Se + 2 LaI3 = 6 NaI + La2Se3   -4.17 ± 0.5 eV
6 NaBr + Nd2O3 = 3 Na2O + 2 NdBr3   10.49 ± 0.3 eV
MgBr2 + CdO = MgO + CdBr2   -1.45 ± 0.08 eV
3 BaTe + 2 GaI3 = 3 BaI2 + Ga2Te3   -3.75 ± 0.4 eV
3 Cs2Se + Ga2S3 = 3 Cs2S + Ga2Se3   1.02 ± 0.4 eV
2 SrS + HfO2 = 2 SrO + HfS2   3.94 ± 0.16 eV
2 CaO + HfCl4 = 2 CaCl2 + HfO2   -4.67 ± 0.15 eV
Rb2O + CdCl2 = 2 RbCl + CdO   -4.26 ± 0.1 eV


## Crystal structure (±0.03 eV/atom)

### Cs2ScInBr6
Space group Fm-3m (No. 225), 40 atoms in the conventional cell
Cell: a = 11.420 Å
Cs ×8 at 0.2500 0.7500 0.2500
Sc ×4 at 0.5000 0.0000 0.5000
In ×4 at 0.5000 0.5000 0.5000
Br ×24 at 0.2299 0.0000 0.0000
Volume 372.4 Å³ per formula unit, formation energy -1.790 eV/atom
Same arrangement of atoms: Sr2NiCeO6, Rb2NaDyCl6, Eu2YWO6, Cs2HgAsI6


## Solid-state reactions, energies at 0 K

4 ScBr3 + 3 ZrCl4 → 4 ScCl3 + 3 ZrBr4   −85 ± 20 kJ/mol
3 Li2Se + 2 GaBr3 → 6 LiBr + Ga2Se3   −417 ± 50 kJ/mol